Crystal structures (computed, from a machine-learned potential, ±5 kJ/mol per atom)

Ta2CrMo
Space group Imm2 (No. 44), 8 atoms in the conventional cell
Cell: a = 3.149 Å, b = 4.438 Å, c = 9.034 Å
Ta ×2 at 0.5000 0.5000 0.3673
Ta ×2 at 0.5000 0.0000 0.1311
Cr ×2 at 0.0000 0.5000 0.1185
Mo ×2 at 0.0000 0.0000 0.3831
Volume 63.1 Å³ per formula unit, formation energy −22 kJ/mol

TiCrMo2
Space group P4/mmm (No. 123), 4 atoms in the conventional cell
Cell: a = 4.357 Å, c = 3.078 Å
Ti ×1 at 0.0000 0.0000 0.5000
Cr ×1 at 0.5000 0.5000 0.5000
Mo ×2 at 0.5000 0.0000 0.0000
Volume 58.4 Å³ per formula unit, formation energy 11 kJ/mol
Same arrangement of atoms: Zr2TcTl, Ta2MnFe, CaHfRh2, MgHfCu2

VCrMo
Space group Fmm2 (No. 42), 12 atoms in the conventional cell
Cell: a = 3.021 Å, b = 4.315 Å, c = 12.601 Å
V ×4 at 0.0000 0.0000 0.3384
Cr ×4 at 0.5000 0.0000 0.4969
Mo ×4 at 0.5000 0.0000 0.1648
Volume 41.1 Å³ per formula unit, formation energy −7 kJ/mol